Bond lengths by coordination number (computed, from a machine-learned potential)

| bond | neighbours | average length, median (Å) | average length, middle 80% (Å) | crystals | example |
| --- | --- | --- | --- | --- | --- |
| Y(III)–O | 6 | 2.24 | 2.20–2.29 | 135 | Y2Zr24O51 |
| Zr(III)–O | 6 | 2.16 | 2.06–2.20 | 11 | LaZrO3 |
| Nb(III)–O | 6 | 2.14 | 2.13–2.16 | 15 | Li9Nb3P8O29 |
| Mo(III)–O | 6 | 2.10 | 2.09–2.12 | 46 | Ca2AlMoO5 |
| Ru(III)–O | 6 | 2.09 | 2.03–2.13 | 13 | RuP3O9 |
| Rh(III)–O | 6 | 2.04 | 2.02–2.06 | 27 | Rh2O3 |
| Ag(III)–O | 6 | 2.10 | 2.02–2.13 | 6 | Ag3Ba2YO8 |

* * *

| bond | neighbours | average length, median (Å) | average length, middle 80% (Å) | crystals | example |
| --- | --- | --- | --- | --- | --- |
| Zr(IV)–O | 6 | 2.08 | 2.06–2.10 | 263 | Ba5Gd2Al2ZrO13 |
| Nb(IV)–O | 6 | 2.01 | 1.99–2.05 | 52 | BaSrHfNbO6 |
| Mo(IV)–O | 6 | 2.01 | 1.98–2.04 | 67 | ZnLa2MoO6 |
| Tc(IV)–O | 6 | 2.00 | 1.97–2.02 | 9 | CaTcO3 |
| Ru(IV)–O | 6 | 1.99 | 1.97–2.03 | 47 | Sr4MgY2Ru2O12 |
| Rh(IV)–O | 6 | 1.99 | 1.97–2.01 | 17 | SrRhO3 |
| Pd(IV)–O | 6 | 2.01 | 1.96–2.08 | 9 | Li2PdO3 |

* * *

bond,neighbours,"average length, median (Å)","average length, middle 80% (Å)",crystals,example
Zr–S,4,2.64,2.43–2.98,5,Zr5S8
Nb–S,4,2.29,2.26–2.38,27,Nb21S8
Mo–S,4,2.21,2.19–2.36,12,Co2MoS4
Rh–S,4,2.31,2.30–2.33,5,Pd2Rh15S15
Pd–S,4,2.34,2.32–2.36,44,PdTa2S6
Ag–S,4,2.58,2.49–2.67,245,AgBa4InS6
Cd–S,4,2.52,2.49–2.60,102,CdPr2S4

* * *

| bond | neighbours | average length, median (Å) | average length, middle 80% (Å) | crystals | example |
| --- | --- | --- | --- | --- | --- |
| Y–S | 6 | 2.71 | 2.68–2.75 | 90 | MgYMoS4 |
| Zr–S | 6 | 2.56 | 2.53–2.61 | 65 | MgCu2Zr4S8 |
| Nb–S | 6 | 2.47 | 2.46–2.51 | 103 | MgTiNbS4 |
| Mo–S | 6 | 2.43 | 2.41–2.47 | 480 | InMoS2 |
| Ru–S | 6 | 2.35 | 2.34–2.42 | 7 | NiRuS4 |
| Rh–S | 6 | 2.36 | 2.34–2.40 | 24 | NiRh2S4 |
| Ag–S | 6 | 2.72 | 2.66–2.81 | 50 | Ag2BiSnS4 |
| Cd–S | 6 | 2.68 | 2.65–2.73 | 41 | CdTm4S7 |

* * *

| bond | neighbours | average length, median (Å) | average length, middle 80% (Å) | crystals | example |
| --- | --- | --- | --- | --- | --- |
| Y–S | 8 | 2.89 | 2.83–2.93 | 28 | Y9AlGe3S21 |
| Zr–S | 8 | 2.65 | 2.63–2.72 | 6 | ZrP2S6 |
| Nb–S | 8 | 2.57 | 2.54–2.63 | 11 | NiNb2S4 |
| Ag–S | 8 | 2.96 | 2.93–3.04 | 9 | AgGd5S8 |

* * *

Y–Se: neighbours 8; average length, median 2.97 Å; average length, middle 80% 2.89–3.03 Å; crystals 9; example KYP2Se6. Zr–Se: neighbours 8; average length, median 2.78 Å; average length, middle 80% 2.75–2.81 Å; crystals 6; example K24Zr18Se91. Nb–Se: neighbours 8; average length, median 2.68 Å; average length, middle 80% 2.65–2.70 Å; crystals 26; example Nb10Se40I3. Ag–Se: neighbours 8; average length, median 3.08 Å; average length, middle 80% 3.04–3.13 Å; crystals 6; example AgPr5Se8.